## Relaxed crystal structures (calculated, ±0.03 eV/atom)

Al5O8
Space group R3m (No. 160), 39 atoms in the conventional cell
Cell: a = 5.650 Å, c = 13.372 Å
Al ×3 at 0.3333 0.6667 0.5345; neighbours 6 O at 1.85–1.95 Å
Al ×9 at 0.5004 0.4996 0.3789; neighbours 6 O at 1.82–1.93 Å
Al ×3 at 0.3333 0.6667 0.9239; neighbours 4 O at 1.82 Å
O ×3 at 0.3333 0.6667 0.7875; neighbours 4 Al at 1.82–1.91 Å
O ×9 at 0.1538 0.8462 0.9609; neighbours 4 Al at 1.83–1.95 Å
O ×3 at 0.3333 0.6667 0.3022; neighbours 3 Al at 1.93 Å
O ×9 at 0.5179 0.4821 0.1164; neighbours 3 Al at 1.82–1.85 Å
Volume 123.2 Å³ per formula unit, formation energy -3.114 eV/atom

Al2O3
Space group P1 (No. 1), 100 atoms in the conventional cell
Cell: a = 9.895 Å, b = 9.943 Å, c = 10.526 Å, α = 90.79 °, β = 91.94 °, γ = 94.05 °
Al: neighbours 4 to 6 O at 1.69–2.34 Å
O: neighbours 2 to 4 Al at 1.69–2.34 Å
Volume 51.6 Å³ per formula unit, formation energy -3.258 eV/atom

AlO2
Space group C2/m (No. 12), 12 atoms in the conventional cell
Cell: a = 10.547 Å, b = 2.888 Å, c = 3.655 Å, β = 101.14 °
Al ×4 at 0.6704 0.0000 0.7031; neighbours 6 O at 1.86–1.94 Å
O ×4 at 0.7954 0.5000 0.7769; neighbours 4 Al at 1.86–1.94 Å
O ×4 at 0.5532 0.5000 0.6583; neighbours 1 O at 1.45 Å, 2 Al at 1.89 Å
Volume 27.3 Å³ per formula unit, formation energy -2.732 eV/atom